# Mixtures of solids and their lowest-energy products at 0 K (calculated, machine-learned potential)

PbF4 + BF3: no products of lower energy found

GeCl4 + 4 Li -> Ge + 4 LiCl
Formation energies (eV): GeCl4 -5.67; Li 0.00; Ge 0.00; LiCl -4.25.
ΔE = 1×(0.00) + 4×(-4.25) − 1×(-5.67) − 4×(0.00) = -11.33 ± 0.18 eV